Crystal structure (computed, ±5 kJ/mol per atom)

Li3Eu
Space group P2_1/m (No. 11), 8 atoms in the conventional cell
Cell: a = 6.537 Å, b = 4.414 Å, c = 8.088 Å, β = 104.20 °
Li ×2 at 0.5943 0.7500 0.3749
Li ×2 at 0.6872 0.7500 0.7332
Li ×2 at 0.1128 0.7500 0.4275
Eu ×2 at 0.7741 0.2500 0.0868
Volume 113.1 Å³ per formula unit, formation energy 12 kJ/mol